## Crystal structure (computed, machine-learned potential, ±0.7 kcal/mol per atom)

AsN5SeS3F6
Space group P2/c (No. 13), 64 atoms in the conventional cell
Cell: a = 11.761 Å, b = 6.536 Å, c = 12.564 Å, β = 95.97 °
As ×2 at 0.5000 0.0941 0.2500; neighbours 6 F at 1.71–1.73 Å
As ×2 at 0.0000 0.1579 0.7500; neighbours 6 F at 1.72 Å
Se ×4 at 0.3733 0.6610 0.4249; neighbours 3 N at 1.79–1.84 Å
S ×4 at 0.1853 0.1763 0.0421; neighbours 2 N at 1.55 Å
S ×4 at 0.7953 0.3347 0.1406; neighbours 2 N at 1.55 Å
S ×4 at 0.2679 0.4183 0.5794; neighbours 3 N at 1.58–1.70 Å
N ×4 at 0.2844 0.4939 0.8263; neighbours 1 S at 1.55 Å, 1 Se at 1.84 Å
N ×4 at 0.8230 0.6140 0.9021; neighbours 2 S at 1.55–1.70 Å
N ×4 at 0.3838 0.5021 0.0403; neighbours 1 S at 1.58 Å, 1 Se at 1.79 Å
N ×4 at 0.2679 0.1452 0.9554; neighbours 1 S at 1.55 Å, 1 Se at 1.84 Å
N ×4 at 0.8154 0.6944 0.5217; neighbours 2 S at 1.55–1.69 Å
F ×4 at 0.3534 0.9109 0.7219; neighbours 1 As at 1.72 Å
F ×4 at 0.4848 0.0923 0.3855; neighbours 1 As at 1.73 Å
F ×4 at 0.9693 0.6556 0.1538; neighbours 1 As at 1.73 Å
F ×4 at 0.1407 0.8431 0.2240; neighbours 1 As at 1.72 Å
F ×2 at 0.5000 0.3559 0.2500; neighbours 1 As at 1.71 Å
F ×4 at 0.9712 0.0284 0.1534; neighbours 1 As at 1.73 Å
F ×2 at 0.5000 0.1709 0.7500; neighbours 1 As at 1.73 Å
Volume 240.1 Å³ per formula unit, formation energy -206 kcal/mol